# Relaxed crystal structures (computed, machine-learned potential, ±1.2 kcal/mol per atom)

EuAg4In8
Space group I4/mmm (No. 139), 26 atoms in the conventional cell
Cell: a = 9.928 Å, c = 5.773 Å
Eu ×2; neighbours 12 In at 3.43–3.59 Å, 8 Ag at 3.80 Å
In ×8; neighbours 4 Ag at 3.02 Å, 5 In at 3.07–3.21 Å, 1 Eu at 3.43 Å
In ×8; neighbours 4 Ag at 2.89 Å, 6 In at 3.03–3.21 Å, 2 Eu at 3.59 Å
Ag ×8; neighbours 2 Ag at 2.89 Å, 8 In at 2.89–3.02 Å, 2 Eu at 3.80 Å
Volume 284.5 Å³ per formula unit, formation energy -61 kcal/mol
Same arrangement of atoms: ThCu4Al8, HoMn4Al8, TmMn4Al8, HoFe4Al8

ZrHP2O7
Space group C2 (No. 5), 44 atoms in the conventional cell
Cell: a = 9.356 Å, b = 5.438 Å, c = 11.673 Å, β = 91.23 °
Zr ×4; neighbours 6 O at 2.05–2.09 Å
P ×4; neighbours 4 O at 1.51–1.59 Å
P ×4; neighbours 1 H at 1.39 Å, 3 O at 1.52 Å
H ×4; neighbours 1 P at 1.39 Å
O ×4; neighbours 1 P at 1.52 Å, 1 Zr at 2.06 Å
O ×4; neighbours 1 P at 1.52 Å, 1 Zr at 2.07 Å
O ×4; neighbours 1 P at 1.52 Å, 1 Zr at 2.05 Å
O ×4; neighbours 1 P at 1.59 Å
O ×4; neighbours 1 P at 1.51 Å, 1 Zr at 2.05 Å
O ×4; neighbours 1 P at 1.51 Å, 1 Zr at 2.09 Å
O ×4; neighbours 1 P at 1.51 Å, 1 Zr at 2.05 Å
Volume 148.4 Å³ per formula unit, formation energy -603 kcal/mol